Relaxed crystal structure (calculated, ±1.2 kcal/mol per atom)

KMg14B
Space group P1 (No. 1), 16 atoms in the conventional cell
Cell: a = 6.241 Å, b = 6.299 Å, c = 11.353 Å, α = 91.56 °, β = 97.78 °, γ = 119.62 °
K ×1 at 0.8675 0.9294 0.1124
Mg ×1 at 0.8620 0.6685 0.6022
Mg ×1 at 0.8670 0.1762 0.6242
Mg ×1 at 0.1995 0.5959 0.1134
Mg ×1 at 0.3564 0.6659 0.6118
Mg ×1 at 0.5272 0.2488 0.1104
Mg ×1 at 0.3707 0.1737 0.6322
Mg ×1 at 0.5974 0.7759 0.3690
Mg ×1 at 0.7658 0.8586 0.8233
Mg ×1 at 0.6123 0.2822 0.3856
Mg ×1 at 0.7840 0.3754 0.8761
Mg ×1 at 0.1114 0.7755 0.3707
Mg ×1 at 0.2750 0.8689 0.8585
Mg ×1 at 0.1147 0.2782 0.3944
Mg ×1 at 0.2821 0.3767 0.8738
B ×1 at 0.4070 0.9501 0.2422
Volume 382.1 Å³ per formula unit, formation energy 59 kcal/mol